# Mixtures of solids and their lowest-energy products at 0 K (computed, machine-learned potential)

BiBr3 + NiBr2: no products of lower energy found
K2Te + MnTe -> K2MnTe2   -14 ± 3 kcal/mol
SnS + Cs2S: no products of lower energy found
MoO3 + Pd: no products of lower energy found


MnBr2 + Os: no products of lower energy found

Ga2O3 + MoO2: no products of lower energy found

HfCl4 + HgCl2: no products of lower energy found

CaI2 + IrI3: no products of lower energy found

10 K2Te + IrTe2 -> Ir + 4 K5Te3
Formation energies (kJ/mol): K2Te -343.2; IrTe2 -94.4; Ir 0.0; K5Te3 -885.0.
ΔE = 1×(0.0) + 4×(-885.0) − 10×(-343.2) − 1×(-94.4) ≈ -14 ± 120 kJ/mol

Na2O + Pd: no products of lower energy found


3 TlBr + Ce -> 3 Tl + CeBr3   -3.83 ± 0.14 eV
EuI2 + SiI4: no products of lower energy found
InF3 + Ir: no products of lower energy found
GeSe2 + 2 Ba -> Ge + 2 BaSe   -8.61 ± 0.19 eV
Nd2S3 + SnS2 -> Nd2SnS5   -0.22 ± 0.18 eV
2 H2Se + Mo -> 2 H2 + MoSe2   -2.31 ± 0.4 eV


RuF3 + SiF4: no products of lower energy found
CaSe + Ga: no products of lower energy found
SrF2 + Mg: no products of lower energy found
3 ReCl4 + PCl3 → 2 ReCl3 + RePCl9   -93 ± 13 kJ/mol
EuN + GdN: no products of lower energy found
Cs2Se + Mo: no products of lower energy found
MgSe + Np → Mg + NpSe   -22 ± 11 kJ/mol
PuF4 + CoF3: no products of lower energy found


4 Tb2Se3 + 6 Hf -> 3 Hf2Se + Tb3Se4 + 5 TbSe   -124 ± 100 kJ/mol
P3N5 + Si3N4: no products of lower energy found
3 CeO2 + 4 Pm -> 3 Ce + 2 Pm2O3   -359 ± 20 kJ/mol
ZrTe2 + Cu: no products of lower energy found
SmBr3 + YBr3: no products of lower energy found
EuO + Ba: no products of lower energy found
3 Ag2O + 2 Bi -> 6 Ag + Bi2O3   -467 ± 20 kJ/mol
TlI + Ga: no products of lower energy found


TaI5 + RhI3: no products of lower energy found
4 CoO + 8 MnO ⟶ 3 Co + 2 Mn3O4 + CoMn2O4   -2 ± 11 kcal/mol
AgI + ZrI4: no products of lower energy found
CO2 + Re2O7: no products of lower energy found
YF3 + Ta: no products of lower energy found
MoO2 + 2 Tl2O ⟶ 2 Tl + Tl2MoO4   -30 ± 4 kcal/mol
TcBr4 + PbBr2: no products of lower energy found
NiO + MgO ⟶ MgNiO2   -2 ± 1.5 kcal/mol
9 PdS + 8 Bi ⟶ Bi2S3 + 3 Pd3Bi2S2   -35 ± 20 kcal/mol
CoF2 + BeF2: no products of lower energy found